## Relaxed crystal structure (calculated, ±0.7 kcal/mol per atom)

Ca3Co4O9
Space group P1 (No. 1), 48 atoms in the conventional cell
Cell: a = 5.260 Å, b = 11.022 Å, c = 11.047 Å, α = 98.98 °, β = 90.49 °, γ = 90.36 °
Ca ×1 at 0.0052 0.0006 0.9996
Ca ×1 at 0.9090 0.6064 0.4045
Ca ×1 at 0.9089 0.4013 0.6022
Ca ×1 at 0.9608 0.6582 0.0817
Ca ×1 at 0.9569 0.3377 0.9162
Ca ×1 at 0.9574 0.9181 0.3367
Ca ×1 at 0.9615 0.0801 0.6571
Ca ×1 at 0.9435 0.7623 0.7595
Ca ×1 at 0.9436 0.2416 0.2422
Co ×1 at 0.4904 0.7988 0.9855
Co ×1 at 0.4934 0.2022 0.0135
Co ×1 at 0.4934 0.0153 0.2018
Co ×1 at 0.4914 0.9850 0.7952
Co ×1 at 0.4336 0.4604 0.1353
Co ×1 at 0.4373 0.5328 0.8670
Co ×1 at 0.4340 0.8630 0.5333
Co ×1 at 0.4334 0.1347 0.4601
Co ×1 at 0.3921 0.6111 0.6207
Co ×1 at 0.3922 0.3939 0.3942
Co ×1 at 0.4738 0.7320 0.2603
Co ×1 at 0.4731 0.2596 0.7309
O ×1 at 0.7263 0.6106 0.6080
O ×1 at 0.7276 0.3915 0.3921
O ×1 at 0.6687 0.8964 0.8964
O ×1 at 0.6718 0.1031 0.1022
O ×1 at 0.6483 0.5912 0.2101
O ×1 at 0.6438 0.4084 0.7897
O ×1 at 0.6469 0.7930 0.4076
O ×1 at 0.6490 0.2085 0.5909
O ×1 at 0.6110 0.8448 0.1564
O ×1 at 0.6115 0.1560 0.8435
O ×1 at 0.6723 0.3477 0.0711
O ×1 at 0.6643 0.6530 0.9306
O ×1 at 0.6685 0.9265 0.6537
O ×1 at 0.6731 0.0742 0.3464
O ×1 at 0.2155 0.5020 0.5014
O ×1 at 0.1554 0.7974 0.9784
O ×1 at 0.1594 0.2026 0.0205
O ×1 at 0.1591 0.0234 0.2022
O ×1 at 0.1564 0.9781 0.7975
O ×1 at 0.1370 0.7295 0.2727
O ×1 at 0.1362 0.2721 0.7280
O ×1 at 0.2214 0.4161 0.2470
O ×1 at 0.2125 0.5814 0.7554
O ×1 at 0.2192 0.7527 0.5831
O ×1 at 0.2188 0.2475 0.4190
O ×1 at 0.2374 0.4986 0.0003
O ×1 at 0.2406 0.9987 0.4981
Volume 210.8 Å³ per formula unit, formation energy -718 kcal/mol